Reaction energies between solids at 0 K (computed, machine-learned potential)

2 Na3N + 3 CdBr2 = 6 NaBr + Cd3N2   -11.86 ± 0.6 eV
2 RbF + MgCl2 = 2 RbCl + MgF2   -2.49 ± 0.05 eV


Polymorphs of Na3NO2 (±4 kJ/mol)

a) P2_1, 84.9 Å³ per formula unit, relative energy 0.0 kJ/mol; a = 6.159 Å, b = 6.118 Å, c = 9.011 Å, β = 90.3 °
   Na: 4 O at 2.25–2.95 Å, 1 to 2 N at 2.57–3.11 Å
   N: 1 N at 1.10 Å, 5 Na at 2.57–3.11 Å
   O: 0 to 1 O at 1.55 Å, 6 Na at 2.25–2.95 Å

b) Pmn2_1, 92.4 Å³ per formula unit, relative energy 282.1 kJ/mol; a = 9.028 Å, b = 6.345 Å, c = 6.456 Å
   Na: 3 to 4 O at 2.27–2.73 Å
   N: 2 O at 1.50 Å
   O: 0 to 2 N at 1.50 Å, 3 to 6 Na at 2.27–2.73 Å

c) C2, 87.4 Å³ per formula unit, relative energy 90.3 kJ/mol; a = 8.921 Å, b = 8.795 Å, c = 6.069 Å, β = 132.8 °
   Na: 3 to 4 O at 2.22–2.92 Å
   N: 1 O at 1.26 Å
   O: 5 to 6 Na at 2.22–2.92 Å, 0 to 1 N at 1.26 Å


Crystal structure (±0.03 eV per atom)

Na4P2NO16
Space group Cc (No. 9), 92 atoms in the conventional cell
Cell: a = 23.029 Å, b = 5.344 Å, c = 16.186 Å, β = 131.68 °
Na ×4; neighbours 8 O at 2.27–2.94 Å
Na ×4; neighbours 5 O at 2.22–2.80 Å
Na ×4; neighbours 6 O at 2.28–3.02 Å
Na ×4; neighbours 6 O at 2.28–2.99 Å
P ×4; neighbours 3 O at 1.51 Å, 1 N at 1.76 Å
P ×4; neighbours 3 O at 1.47–1.60 Å, 1 N at 1.66 Å
N ×4; neighbours 1 O at 1.64 Å, 2 P at 1.66–1.76 Å
O ×4; neighbours 1 P at 1.51 Å, 3 Na at 2.28–2.37 Å
O ×4; neighbours 1 P at 1.49 Å, 3 Na at 2.38–2.55 Å
O ×4; neighbours 1 P at 1.51 Å, 2 Na at 2.34 Å
O ×4; neighbours 1 P at 1.47 Å, 1 Na at 2.22 Å
O ×4; neighbours 1 P at 1.51 Å, 2 Na at 2.28–2.65 Å
O ×4; neighbours 1 P at 1.60 Å, 1 N at 1.64 Å, 1 Na at 2.48 Å
O ×4; neighbours 1 O at 1.20 Å, 1 Na at 2.61 Å
O ×4; neighbours 1 O at 1.20 Å, 1 Na at 3.02 Å
O ×4; neighbours 1 O at 1.35 Å, 2 Na at 2.27–2.30 Å
O ×4; neighbours 1 O at 1.20 Å, 1 Na at 2.69 Å
O ×4; neighbours 1 O at 1.20 Å, 1 Na at 2.94 Å
O ×4; neighbours 1 O at 1.20 Å, 1 Na at 2.80 Å
O ×4; neighbours 1 O at 1.20 Å, 1 Na at 2.93 Å
O ×4; neighbours 1 O at 1.35 Å, 3 Na at 2.24–2.42 Å
O ×4; neighbours 1 O at 1.20 Å, 1 Na at 2.57 Å
O ×4; neighbours 1 O at 1.20 Å, 1 Na at 2.99 Å
Volume 372.0 Å³ per formula unit, formation energy -25.03 eV per formula unit


Crystal structures (±1.2 kcal/mol per atom)

### NaP4N7
Space group C2/c (No. 15), 48 atoms in the conventional cell
Cell: a = 12.258 Å, b = 8.480 Å, c = 5.128 Å, β = 102.65 °
Na ×4 at 0.5000 0.2908 0.7500
P ×8 at 0.6226 0.9192 0.7850
P ×8 at 0.8283 0.9231 0.1979
N ×8 at 0.6851 0.9514 0.1069
N ×8 at 0.3581 0.2509 0.3147
N ×8 at 0.1297 0.0506 0.0719
N ×4 at 0.5000 0.9812 0.7500
Volume 130.0 Å³ per formula unit, formation energy −145 kcal/mol

---

### NaPN2
Space group I-42d (No. 122), 16 atoms in the conventional cell
Cell: a = 4.945 Å, c = 6.955 Å
Na ×4 at 0.0000 0.0000 0.0000
P ×4 at 0.5000 0.0000 0.2500
N ×8 at 0.3730 0.2500 0.1250
Volume 42.5 Å³ per formula unit, formation energy −67 kcal/mol

---

### Na3P6N11
Space group P2_13 (No. 198), 80 atoms in the conventional cell
Cell: a = 10.083 Å
Na ×4 at 0.5293 0.5293 0.5293
Na ×4 at 0.8744 0.8744 0.8744
Na ×4 at 0.2205 0.2205 0.2205
P ×12 at 0.9370 0.0147 0.1739
P ×12 at 0.3121 0.9248 0.2647
N ×4 at 0.7133 0.7133 0.7133
N ×12 at 0.8801 0.7857 0.5209
N ×12 at 0.4622 0.8749 0.2867
N ×4 at 0.9650 0.5350 0.4650
N ×12 at 0.4626 0.6302 0.7716
Volume 256.3 Å³ per formula unit, formation energy −285 kcal/mol


Polymorphs of NaLi5N2 (±7 meV/atom)

1) Amm2, 97.8 Å³ per formula unit, relative energy 0 meV/atom; a = 3.609 Å, b = 3.807 Å, c = 14.241 Å
   Na (0.500, 0.000, 0.253): 4 N at 2.47–2.96 Å
   Li (0.000, 0.500, 0.368): 2 N at 1.90 Å
   Li (0.500, 0.500, 0.571): 2 N at 1.93 Å
   Li (0.500, 0.000, 0.424): 3 N at 1.95–2.43 Å
   Li (0.000, 0.000, 0.512): 3 N at 2.00–2.15 Å
   Li (0.000, 0.000, 0.659): 2 N at 2.03 Å
   N (0.500, 0.000, 0.595): 7 Li at 1.93–2.43 Å, 2 Na at 2.96 Å
   N (0.000, 0.000, 0.372): 5 Li at 1.90–2.00 Å, 2 Na at 2.47 Å
2) P4/mmm, 68.8 Å³ per formula unit, relative energy 140 meV/atom; a = 3.651 Å, c = 5.163 Å
   Na (0.000, 0.000, 0.500): 16 Li at 2.25–3.65 Å, 6 N at 2.58 Å, 4 Na at 3.65 Å
   Li (0.000, 0.500, 0.244): 4 N at 2.22–2.25 Å, 2 Li at 2.22 Å, 2 Na at 2.25 Å
   Li (0.500, 0.500, 0.000): 8 Li at 2.22 Å, 8 Na at 3.65 Å
   N (0.000, 0.000, 0.000): 8 Li at 2.22 Å, 2 Na at 2.58 Å
   N (0.500, 0.500, 0.500): 8 Li at 2.25 Å, 4 Na at 2.58 Å


Crystal structures (±0.05 eV per atom)

### Na6N4S
Space group P4_2/nmc (No. 137), 22 atoms in the conventional cell, origin choice 2
Cell: a = 7.026 Å, c = 5.757 Å
Na ×4 at 0.2500 0.2500 0.4381; neighbours 4 N at 2.33–2.94 Å
Na ×8 at 0.4542 0.9542 0.2500; neighbours 4 N at 2.38–2.43 Å
S ×2 at 0.7500 0.2500 0.2500; neighbours 4 N at 1.63 Å
N ×8 at 0.5574 0.2500 0.0908; neighbours 1 S at 1.63 Å, 6 Na at 2.33–2.94 Å
Volume 142.1 Å³ per formula unit, formation energy 0.14 eV per formula unit
Same arrangement of atoms: Na6CrN4, Rb6WN4, K6MoN4, K6WN4

---

### NaSbN2
Space group Pbca (No. 61), 64 atoms in the conventional cell
Cell: a = 5.580 Å, b = 11.258 Å, c = 15.442 Å
Na ×8 at 0.2728 0.0016 0.4436; neighbours 5 N at 2.33–2.74 Å
Na ×8 at 0.2773 0.2796 0.3138; neighbours 4 N at 2.44–2.69 Å
Sb ×8 at 0.7847 0.0174 0.3113; neighbours 4 N at 1.97 Å
Sb ×8 at 0.7657 0.2688 0.4350; neighbours 4 N at 1.97 Å
N ×8 at 0.0237 0.3333 0.5092; neighbours 2 Sb at 1.97 Å, 2 Na at 2.43 Å
N ×8 at 0.5890 0.4136 0.4036; neighbours 2 Sb at 1.97 Å, 3 Na at 2.33–2.74 Å
N ×8 at 0.8883 0.1833 0.3322; neighbours 2 Sb at 1.98 Å, 2 Na at 2.44–2.58 Å
N ×8 at 0.5582 0.4767 0.2003; neighbours 2 Sb at 1.98 Å, 2 Na at 2.43–2.54 Å
Volume 60.6 Å³ per formula unit, formation energy 0.60 eV per formula unit

---

### Na3Si3N5
Space group P-1 (No. 2), 22 atoms in the conventional cell
Cell: a = 5.305 Å, b = 6.701 Å, c = 7.894 Å, α = 108.34 °, β = 97.74 °, γ = 97.79 °
Na ×2 at 0.8344 0.4303 0.6195; neighbours 6 N at 2.31–2.92 Å
Na ×2 at 0.6481 0.8342 0.8956; neighbours 8 N at 2.30–3.08 Å
Na ×2 at 0.6547 0.6167 0.2188; neighbours 6 N at 2.33–2.86 Å
Si ×2 at 0.9183 0.3181 0.9782; neighbours 4 N at 1.72–1.78 Å, 1 Si at 2.37 Å
Si ×2 at 0.6927 0.9558 0.5839; neighbours 4 N at 1.70–1.78 Å, 2 Si at 2.43–2.53 Å
Si ×2 at 0.1010 0.8878 0.7122; neighbours 4 N at 1.67–1.82 Å, 1 Si at 2.43 Å
N ×2 at 0.9307 0.1098 0.7747; neighbours 3 Si at 1.76–1.82 Å, 4 Na at 2.65–3.08 Å
N ×2 at 0.8340 0.7371 0.5444; neighbours 2 Si at 1.70–1.75 Å, 4 Na at 2.31–2.98 Å
N ×2 at 0.7775 0.5158 0.9253; neighbours 2 Si at 1.74 Å, 4 Na at 2.33–2.41 Å
N ×2 at 0.3625 0.9493 0.6023; neighbours 3 Si at 1.77–1.80 Å, 3 Na at 2.57–2.96 Å
N ×2 at 0.2066 0.7967 0.8777; neighbours 2 Si at 1.67–1.72 Å, 5 Na at 2.30–3.03 Å
Volume 129.6 Å³ per formula unit, formation energy -10.09 eV per formula unit